Polymorphs of MgVTe4O12 (calculated, from a machine-learned potential, ±3 kcal/mol)

1) P1, 227.5 Å³ per formula unit, energy above the lowest 0.0 kcal/mol; a = 5.025 Å, b = 5.537 Å, c = 8.502 Å, α = 90.0 °, β = 74.1 °, γ = 88.5 °
   Mg: 6 O at 1.98–2.30 Å
   V: 6 O at 1.83–2.18 Å
   Te: 4 to 6 O at 1.85–2.39 Å
   O: 0 to 1 V at 1.83–2.18 Å, 1 to 2 Te at 1.85–2.39 Å, 0 to 1 Mg at 1.98–2.30 Å

2) P1, 252.4 Å³ per formula unit, energy above the lowest 28.5 kcal/mol; a = 5.188 Å, b = 5.891 Å, c = 8.606 Å, α = 106.1 °, β = 91.1 °, γ = 92.3 °
   Mg: 6 O at 2.00–2.22 Å
   V: 6 O at 1.66–2.22 Å
   Te: 3 to 6 O at 1.79–2.36 Å
   O: 0 to 2 Te at 1.79–2.36 Å, 0 to 1 V at 1.66–2.22 Å, 0 to 1 Mg at 2.00–2.22 Å

3) P1, 268.4 Å³ per formula unit, energy above the lowest 38.3 kcal/mol; a = 5.634 Å, b = 6.246 Å, c = 7.817 Å, α = 101.6 °, β = 90.7 °, γ = 94.8 °
   Mg: 5 O at 1.98–2.33 Å
   V: 6 O at 1.63–2.24 Å
   Te: 3 to 5 O at 1.82–2.00 Å
   O: 0 to 1 V at 1.63–2.24 Å, 0 to 2 Te at 1.82–2.00 Å, 0 to 1 Mg at 1.98–2.33 Å


Polymorphs of Li4VTe3O12 (±7 meV/atom)

A) P1, 220.4 Å³ per formula unit, energy above the lowest 7 meV/atom
   Li: 3 to 5 O at 1.86–2.30 Å
   V: 6 O at 1.80–2.03 Å
   Te: 5 to 6 O at 1.86–2.21 Å
   O: 0 to 1 V at 1.80–2.03 Å, 1 to 2 Te at 1.86–2.21 Å, 0 to 2 Li at 1.86–2.30 Å

B) P1, 220.2 Å³ per formula unit, energy above the lowest 0 meV/atom
   Li: 3 to 5 O at 1.87–2.41 Å
   V: 6 O at 1.81–2.09 Å
   Te: 5 to 6 O at 1.84–2.31 Å
   O: 1 to 2 Te at 1.84–2.31 Å, 1 to 2 Li at 1.87–2.41 Å, 0 to 1 V at 1.81–2.09 Å

C) P1, 214.1 Å³ per formula unit, energy above the lowest 63 meV/atom
   Li: 6 O at 1.93–2.45 Å
   V: 6 O at 1.65–2.24 Å
   Te: 4 to 6 O at 1.87–2.19 Å
   O: 0 to 1 V at 1.65–2.24 Å, 2 Li at 1.93–2.45 Å, 0 to 2 Te at 1.87–2.19 Å


Polymorphs of VTe2 (±0.5 kcal/mol)

a) P-3m1, 73.7 Å³ per formula unit, energy above the lowest 0.7 kcal/mol; a = 3.567 Å, c = 6.689 Å
   V (0.000, 0.000, 0.500): 6 Te at 2.69 Å, 6 V at 3.57 Å
   Te (0.667, 0.333, 0.241): 3 V at 2.69 Å

b) C2/m, 71.9 Å³ per formula unit, energy above the lowest 0.0 kcal/mol; a = 14.353 Å, b = 3.548 Å, c = 8.989 Å, β = 109.6 °
   V (0.000, 0.000, 0.500): 6 Te at 2.71–2.73 Å, 6 V at 3.26–3.55 Å
   V (0.859, 0.500, 0.206): 6 Te at 2.56–2.79 Å, 4 V at 3.26–3.55 Å
   Te (0.855, 0.500, 0.489): 3 V at 2.56–2.71 Å
   Te (0.706, 0.000, 0.123): 3 V at 2.73–2.79 Å
   Te (0.508, 0.500, 0.808): 3 V at 2.63–2.73 Å